Crystal structures (computed, machine-learned potential, ±1.5 kcal/mol per atom)

CrN2
Space group P1 (No. 1), 12 atoms in the conventional cell
Cell: a = 5.302 Å, b = 5.303 Å, c = 7.319 Å, α = 85.14 °, β = 69.12 °, γ = 64.60 °
Cr ×1 at 0.0153 0.2538 0.6019; neighbours 5 N at 1.64–2.11 Å, 1 Cr at 2.55 Å
Cr ×1 at 0.4881 0.9195 0.8514; neighbours 5 N at 1.61–2.24 Å
Cr ×1 at 0.0601 0.7359 0.3062; neighbours 4 N at 1.75–1.77 Å, 1 Cr at 2.57 Å
Cr ×1 at 0.3710 0.0136 0.2628; neighbours 5 N at 1.68–2.26 Å, 2 Cr at 2.55–2.57 Å
N ×1 at 0.6303 0.1647 0.9966; neighbours 1 N at 1.17 Å, 2 Cr at 2.24–2.26 Å
N ×1 at 0.0850 0.9375 0.4701; neighbours 3 Cr at 1.75–1.88 Å
N ×1 at 0.1978 0.3827 0.3605; neighbours 3 Cr at 1.76–1.92 Å
N ×1 at 0.7034 0.8373 0.2905; neighbours 2 Cr at 1.68–1.77 Å
N ×1 at 0.7208 0.6366 0.7115; neighbours 2 Cr at 1.61–1.97 Å
N ×1 at 0.2393 0.1407 0.7273; neighbours 2 Cr at 1.64–1.81 Å
N ×1 at 0.7011 0.1509 0.8252; neighbours 1 N at 1.17 Å, 2 Cr at 1.95–2.11 Å
N ×1 at 0.2878 0.8268 0.0961; neighbours 3 Cr at 1.76–1.91 Å
Volume 43.3 Å³ per formula unit, formation energy 19 kcal/mol

CaGe2O5
Space group P-1 (No. 2), 16 atoms in the conventional cell
Cell: a = 5.397 Å, b = 5.509 Å, c = 6.841 Å, α = 105.10 °, β = 101.86 °, γ = 106.85 °
Ca ×2 at 0.6609 0.3198 0.2690; neighbours 8 O at 2.28–2.83 Å
Ge ×2 at 0.3108 0.6811 0.2419; neighbours 4 O at 1.74–1.76 Å
Ge ×1 at 0.0000 0.0000 0.5000; neighbours 6 O at 1.81–1.96 Å
Ge ×1 at 0.0000 0.0000 0.0000; neighbours 6 O at 1.82–1.94 Å
O ×2 at 0.9327 0.0703 0.2542; neighbours 2 Ge at 1.81 Å, 1 Ca at 2.28 Å
O ×2 at 0.3785 0.2341 0.5654; neighbours 2 Ge at 1.76–1.96 Å, 2 Ca at 2.51–2.83 Å
O ×2 at 0.3003 0.8882 0.0894; neighbours 2 Ge at 1.74–1.94 Å, 2 Ca at 2.40–2.50 Å
O ×2 at 0.2586 0.3580 0.0800; neighbours 2 Ge at 1.74–1.91 Å, 1 Ca at 2.38 Å
O ×2 at 0.9220 0.3146 0.6151; neighbours 2 Ge at 1.75–1.91 Å, 2 Ca at 2.36–2.51 Å
Volume 89.5 Å³ per formula unit, formation energy -451 kcal/mol

BiO2
Space group P6_3/mmc (No. 194), 6 atoms in the conventional cell
Cell: a = 3.516 Å, c = 10.504 Å
Bi ×2 at 0.0000 0.0000 0.0000; neighbours 6 O at 2.25 Å
O ×4 at 0.6667 0.3333 0.0922; neighbours 3 Bi at 2.25 Å
Volume 56.2 Å³ per formula unit, formation energy -42 kcal/mol
Same arrangement of atoms: SbO2

Mg6WCd
Space group Amm2 (No. 38), 16 atoms in the conventional cell
Cell: a = 4.530 Å, b = 7.437 Å, c = 9.427 Å
Mg ×4 at 0.0000 0.2695 0.1175; neighbours 2 Cd at 2.87 Å, 9 Mg at 2.96–3.43 Å, 2 W at 2.98–3.04 Å
Mg ×2 at 0.0000 0.5000 0.8486; neighbours 10 Mg at 2.90–3.24 Å, 2 W at 3.73 Å
Mg ×4 at 0.5000 0.2596 0.8823; neighbours 2 Cd at 2.82–3.21 Å, 8 Mg at 2.84–3.38 Å, 2 W at 2.98 Å
Mg ×2 at 0.5000 0.5000 0.6035; neighbours 10 Mg at 2.84–3.24 Å, 2 W at 3.07 Å
Cd ×2 at 0.5000 0.5000 0.1645; neighbours 8 Mg at 2.82–3.21 Å, 2 W at 3.06 Å
W ×2 at 0.0000 0.5000 0.3835; neighbours 12 Mg at 2.98–3.73 Å, 2 Cd at 3.06 Å
Volume 158.8 Å³ per formula unit, formation energy 50 kcal/mol

SrCu2Si2
Space group I4/mmm (No. 139), 10 atoms in the conventional cell
Cell: a = 4.174 Å, c = 9.895 Å
Sr ×2 at 0.0000 0.0000 0.0000; neighbours 10 Si at 3.19–3.73 Å, 8 Cu at 3.24 Å, 4 Sr at 4.17 Å
Cu ×4 at 0.0000 0.5000 0.7500; neighbours 4 Si at 2.44 Å, 4 Cu at 2.95 Å, 4 Sr at 3.24 Å
Si ×4 at 0.0000 0.0000 0.6229; neighbours 1 Si at 2.43 Å, 4 Cu at 2.44 Å, 5 Sr at 3.19–3.73 Å
Volume 86.2 Å³ per formula unit, formation energy -40 kcal/mol
Same arrangement of atoms: YNi2P2, NdRh2Si2, PrCu2Si2, CaNi2P2

Pr10Se14O
Space group I4_1/acd (No. 142), 200 atoms in the conventional cell, origin choice 2
Cell: a = 15.555 Å, c = 20.557 Å
Pr ×32 at 0.1296 0.2450 0.9402; neighbours 1 O at 2.42 Å, 8 Se at 2.88–3.98 Å
Pr ×32 at 0.2233 0.6199 0.2974; neighbours 8 Se at 2.92–3.51 Å
Pr ×16 at 0.8662 0.8838 0.8750; neighbours 8 Se at 2.94–3.15 Å
Se ×32 at 0.9778 0.6187 0.4979; neighbours 6 Pr at 2.88–3.98 Å
Se ×16 at 0.7500 0.1051 0.5000; neighbours 6 Pr at 2.94–3.15 Å
Se ×32 at 0.0390 0.0707 0.6719; neighbours 5 Pr at 2.94–3.07 Å
Se ×32 at 0.8432 0.0708 0.9072; neighbours 6 Pr at 2.97–3.51 Å
O ×8 at 0.0000 0.7500 0.6250; neighbours 4 Pr at 2.42 Å
Volume 621.7 Å³ per formula unit, formation energy -1348 kcal/mol
Same arrangement of atoms: La10Se14O, Ce10Se14O, Nd10Se14O

UH6C3N2SeO7
Space group P2_1/c (No. 14), 80 atoms in the conventional cell
Cell: a = 8.885 Å, b = 10.608 Å, c = 13.333 Å, β = 131.70 °
U ×4 at 0.9195 0.7074 0.3084; neighbours 7 O at 1.78–2.47 Å
H ×4 at 0.2328 0.5244 0.0127; neighbours 1 N at 1.01 Å
H ×4 at 0.2028 0.3619 0.0226; neighbours 1 N at 1.01 Å
H ×4 at 0.3808 0.6640 0.4948; neighbours 1 N at 1.01 Å
H ×4 at 0.5815 0.6385 0.5034; neighbours 1 N at 1.02 Å
H ×4 at 0.3256 0.6628 0.1736; neighbours 1 C at 1.09 Å
H ×4 at 0.5422 0.5910 0.3212; neighbours 1 C at 1.09 Å
C ×4 at 0.2979 0.6221 0.3168; neighbours 1 O at 1.26 Å, 1 N at 1.31 Å, 1 C at 1.51 Å
C ×4 at 0.3777 0.5909 0.2491; neighbours 2 H at 1.09 Å, 2 C at 1.51 Å
C ×4 at 0.3067 0.4625 0.1846; neighbours 1 O at 1.26 Å, 1 N at 1.31 Å, 1 C at 1.51 Å
Se ×4 at 0.9871 0.8842 0.1008; neighbours 3 O at 1.69 Å
N ×4 at 0.2456 0.4491 0.0644; neighbours 2 H at 1.01 Å, 1 C at 1.31 Å
N ×4 at 0.4296 0.6424 0.4468; neighbours 2 H at 1.01 Å, 1 C at 1.31 Å
O ×4 at 0.1359 0.8026 0.4346; neighbours 1 U at 1.80 Å
O ×4 at 0.7130 0.6074 0.1850; neighbours 1 U at 1.78 Å
O ×4 at 0.8511 0.8124 0.9500; neighbours 1 Se at 1.69 Å, 1 U at 2.35 Å
O ×4 at 0.8995 0.0342 0.0553; neighbours 1 Se at 1.70 Å, 1 U at 2.32 Å
O ×4 at 0.8536 0.8327 0.1410; neighbours 1 Se at 1.69 Å, 1 U at 2.31 Å
O ×4 at 0.1105 0.6304 0.2464; neighbours 1 C at 1.26 Å, 1 U at 2.47 Å
O ×4 at 0.3139 0.3724 0.2487; neighbours 1 C at 1.26 Å, 1 U at 2.42 Å
Volume 234.6 Å³ per formula unit, formation energy -524 kcal/mol

TlIn3
Space group I4/mmm (No. 139), 8 atoms in the conventional cell
Cell: a = 4.766 Å, c = 9.159 Å
Tl ×2 at 0.0000 0.0000 0.0000; neighbours 12 In at 3.30–3.37 Å
In ×4 at 0.0000 0.5000 0.2500; neighbours 8 In at 3.30–3.37 Å, 4 Tl at 3.30 Å
In ×2 at 0.5000 0.5000 0.0000; neighbours 8 In at 3.30 Å, 4 Tl at 3.37 Å
Volume 104.0 Å³ per formula unit, formation energy 1 kcal/mol
Same arrangement of atoms: Fe3Au, RbK3, MgY3, Dy3Lu